# Lowest-energy products of mixtures of solids, 0 K (calculated, machine-learned potential)

HgTe + Er2Te3: no products of lower energy found

CrCl3 + Re: no products of lower energy found

2 HBr + Ba ⟶ H2 + BaBr2
Formation energies (eV): HBr -0.58; Ba 0.00; H2 0.00; BaBr2 -7.75.
ΔE = 1×(0.00) + 1×(-7.75) − 2×(-0.58) − 1×(0.00) = -6.59 ± 0.3 eV

---

HgTe + Bi2Te3: no products of lower energy found

DyCl3 + CoCl2: no products of lower energy found

2 IrS2 + K2S → Ir2S3 + 2 KS
Formation energies (eV): IrS2 -1.378; K2S -3.761; Ir2S3 -2.262; KS -2.253.
ΔE = 1×(-2.262) + 2×(-2.253) − 2×(-1.378) − 1×(-3.761) ≈ -0.25 ± 0.2 eV

GeBr4 + HBr: no products of lower energy found

As2O3 + 2 In → 2 As + In2O3
Formation energies (eV): As2O3 -6.896; In 0.000; As 0.000; In2O3 -9.625.
ΔE = 2×(0.000) + 1×(-9.625) − 1×(-6.896) − 2×(0.000) ≈ -2.73 ± 0.14 eV

Al2Se3 + Ru: no products of lower energy found

2 MgTe + 7 Pt → 2 MgPt3 + PtTe2
Formation energies (eV): MgTe -2.15; Pt 0.00; MgPt3 -2.18; PtTe2 -1.18.
ΔE = 2×(-2.18) + 1×(-1.18) − 2×(-2.15) − 7×(0.00) = -1.24 ± 0.4 eV

5 B2O3 + 30 Li → 3 LiB3 + 12 Li2O + Li3BO3
Formation energies (eV): B2O3 -13.4201; Li 0.0000; LiB3 -0.9545; Li2O -6.2285; Li3BO3 -17.6959.
ΔE = 3×(-0.9545) + 12×(-6.2285) + 1×(-17.6959) − 5×(-13.4201) − 30×(0.0000) ≈ -28.20 ± 0.8 eV

---

HgTe + UTe3: no products of lower energy found
MnF2 + Bi: no products of lower energy found
IrTe2 + Y2Te3: no products of lower energy found
Hf3N4 + Ga = GaN + 3 HfN   -11 ± 60 kJ/mol
ZnF2 + Ba = Zn + BaF2   -441 ± 8 kJ/mol
NaCl + Ca: no products of lower energy found
2 PaBr5 + Cr = CrBr2 + 2 PaBr4   -136 ± 20 kJ/mol
5 AuF3 + 2 TbF3 = Tb2Au5F21   -96 ± 20 kJ/mol
Al2S3 + Pb: no products of lower energy found
SnS2 + Y2S3: no products of lower energy found

---

HgTe + BeTe: no products of lower energy found

BI3 + 3 K = B + 3 KI
Formation energies (eV): BI3 -0.414; K 0.000; B 0.000; KI -3.407.
ΔE = 1×(0.000) + 3×(-3.407) − 1×(-0.414) − 3×(0.000) ≈ -9.81 ± 0.14 eV

---

HgTe + MnTe: no products of lower energy found
3 ZrF4 + 4 Eu -> 2 Zr + 3 EuF2 + EuZrF6   -243 ± 9 kcal/mol
UTe3 + HgTe: no products of lower energy found

---

# Polymorphs of HgTiO3 (±3 kJ/mol)

1) R3c, 56.5 Å³ per formula unit, relative energy 0.0 kJ/mol
   Ti: 6 O at 1.89–2.07 Å
   Hg: 6 O at 2.22–2.68 Å
   O: 2 Ti at 1.89–2.07 Å, 2 Hg at 2.22–2.68 Å

2) Pm-3m, 56.9 Å³ per formula unit, relative energy 82.4 kJ/mol
   Ti: 6 O at 1.92 Å
   Hg: 12 O at 2.72 Å
   O: 2 Ti at 1.92 Å, 4 Hg at 2.72 Å

---

# Crystal structure (±1.2 kcal/mol per atom)

Ti16Hg4C5
Space group P4mm (No. 99), 25 atoms in the conventional cell
Cell: a = 3.408 Å, c = 31.324 Å
Ti ×1 at 0.0000 0.0000 0.9990; neighbours 1 C at 2.19 Å, 4 Hg at 2.84 Å, 9 Ti at 2.87–3.41 Å
Ti ×1 at 0.5000 0.5000 0.1946; neighbours 4 C at 2.53 Å, 9 Ti at 2.84–3.41 Å, 4 Hg at 2.95 Å
Ti ×1 at 0.5000 0.5000 0.3035; neighbours 4 C at 2.54 Å, 9 Ti at 2.81–3.41 Å, 4 Hg at 2.95 Å
Ti ×1 at 0.0000 0.0000 0.5959; neighbours 4 C at 2.49 Å, 13 Ti at 2.82–3.41 Å
Ti ×1 at 0.0000 0.0000 0.8939; neighbours 4 C at 2.54 Å, 9 Ti at 2.81–3.41 Å, 4 Hg at 3.00 Å
Ti ×2 at 0.5000 0.0000 0.1222; neighbours 4 C at 2.27–2.38 Å, 12 Ti at 2.41–3.41 Å
Ti ×2 at 0.5000 0.0000 0.3751; neighbours 2 C at 2.22 Å, 10 Ti at 2.41–3.41 Å, 2 Hg at 2.89 Å
Ti ×1 at 0.0000 0.0000 0.4975; neighbours 9 Ti at 2.83–3.41 Å, 4 Hg at 2.84 Å
Ti ×2 at 0.0000 0.5000 0.6675; neighbours 2 C at 2.34 Å, 10 Ti at 2.41–3.41 Å, 2 Hg at 2.96 Å
Ti ×2 at 0.0000 0.5000 0.8225; neighbours 2 C at 2.22 Å, 10 Ti at 2.41–3.41 Å, 2 Hg at 2.97 Å
Ti ×1 at 0.5000 0.5000 0.5446; neighbours 1 C at 2.25 Å, 12 Ti at 2.83–3.41 Å, 1 Hg at 2.97 Å
Ti ×1 at 0.5000 0.5000 0.0490; neighbours 4 C at 2.49 Å, 12 Ti at 2.85–3.41 Å, 1 Hg at 3.07 Å
Hg ×1 at 0.0000 0.0000 0.2490; neighbours 2 C at 2.47–2.52 Å, 8 Ti at 2.95 Å
Hg ×1 at 0.5000 0.5000 0.4497; neighbours 9 Ti at 2.84–2.97 Å
Hg ×1 at 0.0000 0.0000 0.7449; neighbours 8 Ti at 2.96 Å
Hg ×1 at 0.5000 0.5000 0.9509; neighbours 9 Ti at 2.84–3.07 Å
C ×1 at 0.0000 0.0000 0.0689; neighbours 9 Ti at 2.19–2.49 Å
C ×1 at 0.0000 0.0000 0.1702; neighbours 8 Ti at 2.27–2.53 Å, 1 Hg at 2.47 Å
C ×1 at 0.0000 0.0000 0.3295; neighbours 8 Ti at 2.22–2.54 Å, 1 Hg at 2.52 Å
C ×1 at 0.5000 0.5000 0.6164; neighbours 9 Ti at 2.25–2.49 Å
C ×1 at 0.5000 0.5000 0.8680; neighbours 8 Ti at 2.22–2.54 Å
Volume 363.7 Å³ per formula unit, formation energy -30 kcal/mol

---

# Polymorphs of Na2HgTl (±3 kJ/mol)

a) F-43m, 94.4 Å³ per formula unit, energy above the lowest 0.0 kJ/mol
   Na: 4 Na at 3.13 Å, 4 Tl at 3.13 Å, 6 Hg at 3.61 Å
   Na: 4 Hg at 3.13 Å, 4 Na at 3.13 Å, 6 Tl at 3.61 Å
   Tl: 10 Na at 3.13–3.61 Å, 4 Hg at 3.13 Å
   Hg: 4 Tl at 3.13 Å, 10 Na at 3.13–3.61 Å

b) I4/mmm, 99.7 Å³ per formula unit, energy above the lowest 16.9 kJ/mol
   Na: 4 Na at 3.25 Å, 4 Hg at 3.29 Å, 4 Tl at 3.29 Å
   Tl: 4 Hg at 3.25 Å, 8 Na at 3.29 Å
   Hg: 4 Tl at 3.25 Å, 8 Na at 3.29 Å